Relaxed crystal structures (calculated, machine-learned potential, ±1.2 kcal/mol per atom)

### MgTi2
Space group Cmcm (No. 63), 12 atoms in the conventional cell
Cell: a = 2.910 Å, b = 15.928 Å, c = 4.848 Å
Mg ×4; neighbours 4 Mg at 2.91–2.94 Å, 8 Ti at 3.05–3.17 Å
Ti ×4; neighbours 6 Ti at 2.82–2.91 Å, 6 Mg at 3.05–3.17 Å
Ti ×4; neighbours 10 Ti at 2.82–2.95 Å, 2 Mg at 3.09 Å
Volume 56.2 Å³ per formula unit, formation energy 5 kcal/mol

### MgTi2
Space group Pmmn (No. 59), 12 atoms in the conventional cell
Cell: a = 4.742 Å, b = 8.851 Å, c = 5.332 Å
Mg ×4; neighbours 3 Mg at 2.91–2.94 Å, 9 Ti at 2.94–3.14 Å
Ti ×2; neighbours 8 Ti at 2.90–2.96 Å, 4 Mg at 2.94–3.14 Å
Ti ×4; neighbours 8 Ti at 2.85–3.24 Å, 4 Mg at 2.96–3.09 Å
Ti ×2; neighbours 6 Ti at 2.85–3.24 Å, 6 Mg at 2.98 Å
Volume 55.9 Å³ per formula unit, formation energy 12 kcal/mol

### MgTi
Space group P2_1/m (No. 11), 12 atoms in the conventional cell
Cell: a = 6.903 Å, b = 4.664 Å, c = 7.448 Å, β = 103.52 °
Mg ×2; neighbours 8 Ti at 2.84–3.62 Å, 4 Mg at 2.91–3.10 Å
Mg ×2; neighbours 6 Mg at 2.86–3.25 Å, 5 Ti at 2.99–3.36 Å
Mg ×2; neighbours 8 Mg at 2.91–3.25 Å, 5 Ti at 3.07–3.57 Å
Ti ×2; neighbours 8 Ti at 2.67–3.08 Å, 6 Mg at 3.15–3.62 Å
Ti ×2; neighbours 7 Ti at 2.67–3.72 Å, 5 Mg at 2.84–3.07 Å
Ti ×2; neighbours 7 Ti at 2.69–3.72 Å, 7 Mg at 2.92–3.57 Å
Volume 38.9 Å³ per formula unit, formation energy 5 kcal/mol